Relaxed crystal structure (computed, ±0.05 eV/atom)

ZrCo2Al
Space group Fm-3m (No. 225), 16 atoms in the conventional cell
Cell: a = 6.056 Å
Zr ×4 at 0.5000 0.5000 0.5000; neighbours 8 Co at 2.62 Å, 6 Al at 3.03 Å, 12 Zr at 4.28 Å
Al ×4 at 0.0000 0.5000 0.5000; neighbours 8 Co at 2.62 Å, 6 Zr at 3.03 Å
Co ×8 at 0.7500 0.7500 0.7500; neighbours 4 Zr at 2.62 Å, 4 Al at 2.62 Å, 6 Co at 3.03 Å
Volume 55.5 Å³ per formula unit, formation energy -0.548 eV/atom
Same arrangement of atoms: GdDyRh2, LuRh2Tl, ScPaTc2, ErRh2Tl